Crystal structures (calculated, ±0.03 eV per atom)

Li4V3OF11
Space group P1 (No. 1), 19 atoms in the conventional cell
Cell: a = 5.546 Å, b = 5.909 Å, c = 6.261 Å, α = 100.31 °, β = 100.78 °, γ = 97.14 °
Li ×1; neighbours 5 F at 1.90–2.17 Å
Li ×1; neighbours 6 F at 1.88–2.27 Å
Li ×1; neighbours 5 F at 1.93–2.32 Å
Li ×1; neighbours 5 F at 1.81–2.24 Å
V ×1; neighbours 6 F at 1.94–2.17 Å, 1 O at 1.96 Å
V ×1; neighbours 1 O at 1.87 Å, 5 F at 1.89–2.03 Å
V ×1; neighbours 5 F at 1.89–2.00 Å, 1 O at 1.90 Å
O ×1; neighbours 3 V at 1.87–1.96 Å
F ×1; neighbours 2 V at 2.00–2.10 Å, 1 Li at 2.00 Å
F ×1; neighbours 2 V at 1.94–1.96 Å
F ×1; neighbours 2 V at 2.01 Å, 1 Li at 2.17 Å
F ×1; neighbours 2 Li at 1.91–2.11 Å, 2 V at 2.03–2.17 Å
F ×1; neighbours 3 Li at 1.89–1.96 Å, 1 V at 2.03 Å
F ×1; neighbours 3 Li at 1.91–2.27 Å, 1 V at 1.94 Å
F ×1; neighbours 2 Li at 1.88–2.01 Å, 1 V at 1.93 Å
F ×1; neighbours 3 Li at 1.81–2.32 Å, 1 V at 1.89 Å
F ×1; neighbours 3 Li at 1.97–2.00 Å, 1 V at 2.03 Å
F ×1; neighbours 1 V at 1.89 Å, 2 Li at 1.90–1.94 Å
F ×1; neighbours 2 V at 1.97 Å, 1 Li at 2.24 Å
Volume 195.7 Å³ per formula unit, formation energy -59.11 eV per formula unit

LiV6O7F5
Space group P1 (No. 1), 19 atoms in the conventional cell
Cell: a = 5.707 Å, b = 5.926 Å, c = 5.946 Å, α = 100.57 °, β = 100.43 °, γ = 99.13 °
Li ×1; neighbours 5 F at 1.91–2.05 Å, 1 O at 2.03 Å
V ×1; neighbours 5 O at 1.98–2.15 Å, 2 F at 2.06 Å
V ×1; neighbours 5 O at 1.95–2.05 Å, 1 F at 2.05 Å
V ×1; neighbours 4 O at 1.93–2.07 Å, 2 F at 2.01 Å
V ×1; neighbours 4 O at 1.95–2.06 Å, 2 F at 2.01 Å
V ×1; neighbours 4 O at 1.91–2.05 Å, 2 F at 2.02–2.04 Å
V ×1; neighbours 5 O at 1.93–2.18 Å, 2 F at 2.09–2.52 Å
O ×1; neighbours 3 V at 1.93–2.15 Å, 1 Li at 2.03 Å
O ×1; neighbours 4 V at 1.95–2.07 Å
O ×1; neighbours 4 V at 1.95–2.11 Å
O ×1; neighbours 4 V at 1.91–2.05 Å
O ×1; neighbours 4 V at 1.99–2.05 Å
O ×1; neighbours 4 V at 1.93–2.18 Å
O ×1; neighbours 4 V at 1.98–2.06 Å
F ×1; neighbours 1 Li at 1.91 Å, 2 V at 2.01–2.07 Å
F ×1; neighbours 1 Li at 2.01 Å, 2 V at 2.02–2.04 Å
F ×1; neighbours 2 V at 2.02–2.05 Å, 1 Li at 2.05 Å
F ×1; neighbours 1 Li at 1.93 Å, 2 V at 2.01–2.09 Å
F ×1; neighbours 3 V at 2.02–2.52 Å, 1 Li at 2.05 Å
Volume 190.6 Å³ per formula unit, formation energy -52.09 eV per formula unit

LiV3OF11
Space group P1 (No. 1), 16 atoms in the conventional cell
Cell: a = 5.056 Å, b = 5.812 Å, c = 7.128 Å, α = 95.18 °, β = 99.98 °, γ = 95.59 °
Li ×1; neighbours 4 F at 1.83–2.01 Å
V ×1; neighbours 1 O at 1.63 Å, 5 F at 1.83–2.28 Å
V ×1; neighbours 5 F at 1.68–1.98 Å, 1 O at 1.98 Å
V ×1; neighbours 6 F at 1.70–1.98 Å
O ×1; neighbours 2 V at 1.63–1.98 Å
F ×1; neighbours 1 V at 1.83 Å, 1 Li at 1.90 Å
F ×1; neighbours 1 V at 1.68 Å
F ×1; neighbours 2 V at 1.86–1.97 Å
F ×1; neighbours 2 V at 1.91–1.98 Å
F ×1; neighbours 1 V at 1.70 Å
F ×1; neighbours 1 V at 1.78 Å, 1 Li at 2.01 Å
F ×1; neighbours 2 V at 1.91–1.98 Å
F ×1; neighbours 2 V at 1.92–1.95 Å
F ×1; neighbours 1 V at 1.77 Å, 1 Li at 1.97 Å
F ×1; neighbours 2 V at 1.83–2.28 Å
F ×1; neighbours 1 Li at 1.83 Å, 1 V at 1.84 Å
Volume 204.1 Å³ per formula unit, formation energy -45.97 eV per formula unit

LiV4OF11
Space group P1 (No. 1), 34 atoms in the conventional cell
Cell: a = 5.053 Å, b = 5.405 Å, c = 16.722 Å, α = 83.52 °, β = 81.36 °, γ = 62.22 °
Li ×1; neighbours 1 O at 1.90 Å, 5 F at 1.95–2.22 Å
Li ×1; neighbours 1 O at 1.90 Å, 5 F at 1.95–2.23 Å
V ×1; neighbours 1 O at 1.79 Å, 5 F at 1.89–2.08 Å
V ×1; neighbours 1 O at 1.86 Å, 5 F at 1.92–2.00 Å
V ×1; neighbours 6 F at 1.91–1.96 Å
V ×1; neighbours 6 F at 1.91–1.96 Å
V ×1; neighbours 6 F at 1.90–2.00 Å
V ×1; neighbours 1 O at 1.79 Å, 5 F at 1.89–2.08 Å
V ×1; neighbours 1 O at 1.86 Å, 5 F at 1.94–2.01 Å
V ×1; neighbours 6 F at 1.89–2.00 Å
O ×1; neighbours 2 V at 1.79–1.86 Å, 1 Li at 1.90 Å
O ×1; neighbours 2 V at 1.79–1.86 Å, 1 Li at 1.90 Å
F ×1; neighbours 2 V at 1.92–1.95 Å
F ×1; neighbours 2 V at 1.99–2.01 Å, 1 Li at 1.99 Å
F ×1; neighbours 2 V at 1.99 Å, 1 Li at 1.99 Å
F ×1; neighbours 2 V at 1.94 Å
F ×1; neighbours 2 V at 1.92–1.96 Å
F ×1; neighbours 2 V at 1.95–2.01 Å, 1 Li at 2.23 Å
F ×1; neighbours 2 V at 1.89–1.97 Å
F ×1; neighbours 2 V at 1.89–1.98 Å
F ×1; neighbours 2 V at 1.91–1.96 Å
F ×1; neighbours 2 V at 1.97–2.00 Å, 1 Li at 2.03 Å
F ×1; neighbours 2 V at 1.94–2.07 Å, 1 Li at 1.95 Å
F ×1; neighbours 2 V at 1.91–1.96 Å
F ×1; neighbours 2 V at 1.91–1.96 Å
F ×1; neighbours 2 V at 1.92–1.95 Å
F ×1; neighbours 2 V at 1.95–2.01 Å, 1 Li at 2.22 Å
F ×1; neighbours 2 V at 1.90–2.08 Å, 1 Li at 2.16 Å
F ×1; neighbours 2 V at 1.93 Å
F ×1; neighbours 2 V at 1.97–2.00 Å, 1 Li at 2.03 Å
F ×1; neighbours 2 V at 1.92–1.95 Å
F ×1; neighbours 2 V at 1.93–2.06 Å, 1 Li at 1.95 Å
F ×1; neighbours 2 V at 1.93 Å
F ×1; neighbours 2 V at 1.89–2.08 Å, 1 Li at 2.16 Å
Volume 199.5 Å³ per formula unit, formation energy -52.25 eV per formula unit

Li3V2O4F2
Space group P1 (No. 1), 44 atoms in the conventional cell
Cell: a = 5.808 Å, b = 5.822 Å, c = 14.765 Å, α = 89.28 °, β = 83.45 °, γ = 60.76 °
Li ×1; neighbours 6 F at 1.85–2.27 Å
Li ×1; neighbours 5 F at 1.81–2.16 Å
Li ×1; neighbours 3 F at 1.80 Å, 1 O at 2.02 Å
Li ×1; neighbours 6 O at 2.05–2.21 Å
Li ×1; neighbours 6 F at 1.84–2.28 Å
Li ×1; neighbours 6 F at 1.86–2.18 Å
Li ×1; neighbours 6 O at 2.06–2.22 Å
Li ×1; neighbours 3 F at 1.79–1.86 Å, 1 O at 1.97 Å
Li ×1; neighbours 3 F at 1.82 Å, 1 O at 1.97 Å
Li ×1; neighbours 6 O at 2.03–2.23 Å
Li ×1; neighbours 3 F at 1.77–1.85 Å, 1 O at 2.00 Å
Li ×1; neighbours 3 F at 1.80 Å, 1 O at 1.99 Å
V ×1; neighbours 6 O at 1.81–2.00 Å, 2 V at 2.87 Å
V ×1; neighbours 6 O at 1.76–2.03 Å, 1 V at 2.88 Å
V ×1; neighbours 6 O at 1.85–2.02 Å, 1 V at 2.83 Å
V ×1; neighbours 6 O at 1.97–2.05 Å, 2 V at 2.88 Å
V ×1; neighbours 6 O at 1.93–2.05 Å, 3 V at 2.83–2.87 Å
V ×1; neighbours 6 O at 1.97–2.04 Å, 1 V at 2.87 Å
V ×1; neighbours 6 O at 1.96–2.05 Å, 1 V at 2.85 Å
V ×1; neighbours 6 O at 1.75–2.07 Å, 1 V at 2.87 Å
O ×1; neighbours 3 V at 1.98–2.00 Å, 2 Li at 2.05–2.23 Å
O ×1; neighbours 3 V at 1.85–2.00 Å, 1 Li at 2.00 Å
O ×1; neighbours 3 V at 1.95–1.97 Å, 1 Li at 1.99 Å
O ×1; neighbours 3 V at 1.99–2.02 Å, 2 Li at 2.09–2.16 Å
O ×1; neighbours 3 V at 1.98–2.00 Å, 2 Li at 2.06–2.16 Å
O ×1; neighbours 3 V at 1.95–1.97 Å, 1 Li at 1.97 Å
O ×1; neighbours 3 V at 1.75–2.05 Å
O ×1; neighbours 3 V at 2.00–2.05 Å, 3 Li at 2.06–2.13 Å
O ×1; neighbours 3 V at 1.99–2.05 Å, 3 Li at 2.10–2.18 Å
O ×1; neighbours 3 V at 1.87–1.96 Å
O ×1; neighbours 3 V at 1.76–2.02 Å
O ×1; neighbours 3 V at 1.99 Å, 2 Li at 2.10–2.19 Å
O ×1; neighbours 3 V at 1.97–2.03 Å, 2 Li at 2.16–2.22 Å
O ×1; neighbours 3 V at 1.81–2.03 Å, 1 Li at 2.02 Å
O ×1; neighbours 3 V at 1.92–1.99 Å, 1 Li at 1.97 Å
O ×1; neighbours 3 V at 1.94–2.07 Å, 2 Li at 2.03–2.21 Å
F ×1; neighbours 5 Li at 1.84–2.08 Å
F ×1; neighbours 5 Li at 1.80–2.11 Å
F ×1; neighbours 4 Li at 1.79–1.86 Å
F ×1; neighbours 5 Li at 1.80–2.28 Å
F ×1; neighbours 4 Li at 1.77–1.91 Å
F ×1; neighbours 5 Li at 1.81–2.27 Å
F ×1; neighbours 5 Li at 1.85–2.07 Å
F ×1; neighbours 5 Li at 1.80–2.16 Å
Volume 108.1 Å³ per formula unit, formation energy -29.69 eV per formula unit

LiV4OF11
Space group P1 (No. 1), 34 atoms in the conventional cell
Cell: a = 5.052 Å, b = 5.362 Å, c = 16.864 Å, α = 84.33 °, β = 82.35 °, γ = 62.30 °
Li ×1; neighbours 1 O at 1.89 Å, 4 F at 1.90–2.15 Å
Li ×1; neighbours 5 F at 1.94–2.33 Å, 1 O at 1.95 Å
V ×1; neighbours 6 F at 1.91–2.00 Å
V ×1; neighbours 6 F at 1.89–1.98 Å
V ×1; neighbours 1 O at 1.84 Å, 5 F at 1.93–2.03 Å
V ×1; neighbours 6 F at 1.90–1.98 Å
V ×1; neighbours 6 F at 1.90–2.03 Å
V ×1; neighbours 1 O at 1.80 Å, 5 F at 1.95–2.06 Å
V ×1; neighbours 1 O at 1.79 Å, 5 F at 1.89–2.05 Å
V ×1; neighbours 1 O at 1.83 Å, 5 F at 1.93–1.99 Å
O ×1; neighbours 2 V at 1.80–1.84 Å, 1 Li at 1.95 Å
O ×1; neighbours 2 V at 1.79–1.83 Å, 1 Li at 1.89 Å
F ×1; neighbours 2 V at 1.90–1.99 Å
F ×1; neighbours 1 Li at 1.94 Å, 2 V at 1.99 Å
F ×1; neighbours 2 V at 1.89–1.98 Å
F ×1; neighbours 2 V at 1.92–1.94 Å
F ×1; neighbours 2 V at 1.93–2.05 Å, 1 Li at 2.15 Å
F ×1; neighbours 2 V at 1.93 Å
F ×1; neighbours 2 V at 1.94–2.06 Å, 1 Li at 2.15 Å
F ×1; neighbours 2 V at 1.93 Å
F ×1; neighbours 1 Li at 1.94 Å, 2 V at 1.98–2.03 Å
F ×1; neighbours 2 V at 1.92–1.93 Å
F ×1; neighbours 2 V at 1.90–1.97 Å
F ×1; neighbours 2 V at 1.95–2.03 Å, 1 Li at 2.06 Å
F ×1; neighbours 2 V at 1.97–2.03 Å, 1 Li at 2.10 Å
F ×1; neighbours 2 V at 1.93–2.00 Å, 1 Li at 2.33 Å
F ×1; neighbours 2 V at 1.90–1.98 Å
F ×1; neighbours 2 V at 1.93–1.96 Å
F ×1; neighbours 1 Li at 1.98 Å, 2 V at 1.99–2.02 Å
F ×1; neighbours 2 V at 1.91–1.95 Å
F ×1; neighbours 2 V at 1.90–1.98 Å
F ×1; neighbours 1 Li at 1.90 Å, 2 V at 1.99–2.02 Å
F ×1; neighbours 2 V at 1.89–1.98 Å
F ×1; neighbours 2 V at 1.91–1.95 Å
Volume 200.2 Å³ per formula unit, formation energy -52.36 eV per formula unit